Mixtures of solids and their lowest-energy products at 0 K (calculated, from a machine-learned potential)

ZrO2 + V: no products of lower energy found
3 UF6 + 2 Ru ⟶ 2 RuF3 + 3 UF4   -330 ± 40 kJ/mol
Pr2O3 + EuO: no products of lower energy found


Zr oxides (±0.03 eV per atom of the compound)

compound,O per Zr,formation energy per Zr (eV),formation energy per O (eV)
Zr4O,0.25,-1.54,-6.16
Zr3O,0.33,-2.05,-6.14
Zr2O,0.50,-2.96,-5.93
ZrO2,2.00,-11.40,-5.70

6 Zr4O + O2 -> 8 Zr3O: -12.16 ± 0.6 eV, or -6.08 per O
4 Zr3O + O2 -> 6 Zr2O: -11.00 ± 0.4 eV, or -5.50 per O


Mixtures of solids and their lowest-energy products at 0 K

ZrO2 + H2O: no products of lower energy found
ReCl4 + BCl3: no products of lower energy found
CaO + Ni: no products of lower energy found
Cr2O3 + Nd2O3 -> 2 NdCrO3   -109 ± 16 kJ/mol
12 Eu2S3 + 6 NiS -> 8 Eu3S4 + Ni3S4 + 3 NiS2   -214 ± 90 kJ/mol
TbF3 + Lu: no products of lower energy found
AsI3 + NbI5: no products of lower energy found
ZrF4 + TcF4: no products of lower energy found